Crystal structures of Al3CrO6 (computed, ±1.5 kcal/mol)

1) R3, 87.2 Å³ per formula unit, energy above the lowest 0.0 kcal/mol; a = 4.805 Å, c = 13.082 Å
   Al: 6 O at 1.84–2.00 Å
   Cr: 6 O at 1.95–2.00 Å
   O: 3 Al at 1.84–2.00 Å, 1 Cr at 1.95–2.00 Å
2) Pc, 87.2 Å³ per formula unit, energy above the lowest 0.1 kcal/mol; a = 5.165 Å, b = 4.802 Å, c = 7.067 Å, β = 95.7 °
   Al: 6 O at 1.83–2.01 Å
   Cr: 6 O at 1.94–2.00 Å
   O: 2 to 4 Al at 1.83–2.01 Å, 0 to 2 Cr at 1.94–2.00 Å

Crystal structures of Al3Sn (±7 meV/atom)

A) I4/mmm, 76.4 Å³ per formula unit, energy above the lowest 0 meV/atom; a = 4.195 Å, c = 8.680 Å
   Al (0.000, 0.500, 0.250): 8 Al at 2.97–3.02 Å, 4 Sn at 3.02 Å
   Al (0.000, 0.000, 0.500): 4 Sn at 2.97 Å, 8 Al at 3.02 Å
   Sn (0.500, 0.500, 0.500): 12 Al at 2.97–3.02 Å
B) Pm-3m, 76.5 Å³ per formula unit, energy above the lowest 1 meV/atom; a = 4.245 Å
   Al (0.000, 0.500, 0.500): 8 Al at 3.00 Å, 4 Sn at 3.00 Å
   Sn (0.000, 0.000, 0.000): 12 Al at 3.00 Å

Crystal structures of Al4B2O9 (±10 kJ/mol)

A) C2/m, 152.1 Å³ per formula unit, energy above the lowest 0.0 kJ/mol
   Al: 5 to 6 O at 1.72–2.19 Å
   B: 3 to 4 O at 1.36–1.47 Å
   O: 2 to 4 Al at 1.72–2.19 Å, 0 to 1 B at 1.36–1.47 Å
B) P2/m, 157.2 Å³ per formula unit, energy above the lowest 311.7 kJ/mol
   Al: 4 to 6 O at 1.69–2.09 Å
   B: 3 O at 1.32–1.50 Å
   O: 0 to 2 B at 1.32–1.50 Å, 1 to 3 Al at 1.69–2.09 Å
C) P1, 150.3 Å³ per formula unit, energy above the lowest 275.0 kJ/mol
   Al: 4 to 6 O at 1.69–2.05 Å
   B: 3 to 4 O at 1.31–1.60 Å
   O: 0 to 2 B at 1.31–1.60 Å, 0 to 4 Al at 1.69–2.05 Å